Coordination of Ho by O alone, 818 crystal sites (calculated)

neighbours,share
8,36%
6,24%
7,20%
9,10%
10,5%
12,2%
other,3%


Lowest-energy products of mixtures of solids, 0 K

Ho2O3 + As2O5 ⟶ 2 HoAsO4
Formation energies (kcal/mol): Ho2O3 -451; As2O5 -218; HoAsO4 -379.
ΔE = 2×(-379) − 1×(-451) − 1×(-218) = -89 ± 5 kcal/mol

BiBr3 + FeBr3: no products of lower energy found

Nd2S3 + Li2S: no products of lower energy found

2 AlN + 3 U ⟶ UAl2 + 2 UN
Formation energies (kcal/mol): AlN -75.2; U 0.0; UAl2 -22.5; UN -71.0.
ΔE = 1×(-22.5) + 2×(-71.0) − 2×(-75.2) − 3×(0.0) ≈ -14 ± 14 kcal/mol

LuBr3 + YbBr3: no products of lower energy found

2 BiCl3 + 3 Cd ⟶ 2 Bi + 3 CdCl2
Formation energies (kcal/mol): BiCl3 -92.8; Cd 0.0; Bi 0.0; CdCl2 -94.2.
ΔE = 2×(0.0) + 3×(-94.2) − 2×(-92.8) − 3×(0.0) ≈ -97 ± 5 kcal/mol


Bond lengths by coordination number

- Ho(III)–O: neighbours 4, average length, median 2.14 Å, average length, middle 80% 2.14–2.14 Å, crystals 5, example Rb3HoO3
- Ho(III)–O: neighbours 6, average length, median 2.27 Å, average length, middle 80% 2.23–2.30 Å, crystals 33, example K3HoSi2O7
- Ho(III)–O: neighbours 7, average length, median 2.35 Å, average length, middle 80% 2.32–2.37 Å, crystals 12, example Ho4Zr3O12
- Ho(III)–O: neighbours 8, average length, median 2.37 Å, average length, middle 80% 2.33–2.38 Å, crystals 14, example LiHoP4O12


Lowest-energy products of mixtures of solids, 0 K

Ho2O3 + In2O3 = 2 HoInO3   -2 ± 4 kcal/mol
Tb2Se3 + Sn: no products of lower energy found
Bi2S3 + 2 Gd = 2 Bi + Gd2S3   -242 ± 6 kcal/mol
BeCl2 + 2 Li = Be + 2 LiCl   -76 ± 2 kcal/mol
Ho2O3 + Ti: no products of lower energy found
H2S + PtS2: no products of lower energy found